## Relaxed crystal structure (computed, ±0.03 eV per atom)

MgZnMn4S8
Space group R3m (No. 160), 42 atoms in the conventional cell
Cell: a = 7.074 Å, c = 18.160 Å
Mg ×3 at 0.6667 0.3333 0.1894
Mn ×9 at 0.1574 0.8426 0.3305
Mn ×3 at 0.0000 0.0000 0.0238
Zn ×3 at 0.3333 0.6667 0.1721
S ×9 at 0.4951 0.5049 0.2568
S ×9 at 0.1801 0.3602 0.0781
S ×3 at 0.0000 0.0000 0.2548
S ×3 at 0.6667 0.3333 0.0602
Volume 262.4 Å³ per formula unit, formation energy -12.28 eV per formula unit

* * *

## Relaxed crystal structure (±0.03 eV/atom)

### MgZnMn4S8
Space group C2/m (No. 12), 28 atoms in the conventional cell
Cell: a = 12.404 Å, b = 7.028 Å, c = 7.301 Å, β = 125.50 °
Mg ×2 at 0.0000 0.0000 0.0000; neighbours 6 S at 2.52 Å
Mn ×4 at 0.2500 0.7500 0.0000; neighbours 6 S at 2.38 Å
Mn ×2 at 0.5000 0.0000 0.5000; neighbours 6 S at 2.54 Å
Mn ×2 at 0.0000 0.0000 0.5000; neighbours 6 S at 2.56 Å
Zn ×2 at 0.0000 0.5000 0.0000; neighbours 6 S at 2.50 Å
S ×8 at 0.9853 0.7487 0.2328; neighbours 3 Mn at 2.38–2.56 Å, 1 Zn at 2.52 Å, 1 Mg at 2.53 Å
S ×4 at 0.2473 0.5000 0.2185; neighbours 3 Mn at 2.39–2.56 Å, 1 Zn at 2.50 Å
S ×4 at 0.7508 0.0000 0.7794; neighbours 3 Mn at 2.39–2.54 Å, 1 Mg at 2.52 Å
Volume 259.1 Å³ per formula unit, formation energy -0.934 eV/atom